Relaxed crystal structures (computed, from a machine-learned potential, ±0.05 eV per atom)

### ErH10C6N3S6O17F18
Space group P2_1/c (No. 14), 244 atoms in the conventional cell
Cell: a = 12.752 Å, b = 18.216 Å, c = 17.353 Å, β = 132.62 °
Er: neighbours 8 O at 2.29–2.39 Å
H: neighbours 1 O at 0.97 Å
C: neighbours 3 F at 1.32 Å, 1 S at 1.84 Å
S: neighbours 2 O at 1.42–1.45 Å, 1 N at 1.56–1.60 Å, 1 C at 1.84 Å
N: neighbours 2 S at 1.56–1.60 Å
O: neighbours 0 to 2 H at 0.97 Å, 0 to 1 Er at 2.29–2.39 Å, 0 to 1 S at 1.42–1.45 Å
F: neighbours 1 C at 1.32 Å
Volume 741.5 Å³ per formula unit, formation energy -83.62 eV per formula unit

---

### DyGa3
Space group R-3m (No. 166), 48 atoms in the conventional cell
Cell: a = 6.113 Å, c = 27.706 Å
Dy ×6 at 0.6667 0.3333 0.4629; neighbours 12 Ga at 2.96–3.07 Å, 7 Dy at 4.08–4.39 Å
Dy ×6 at 0.6667 0.3333 0.6215; neighbours 12 Ga at 2.96–3.06 Å, 7 Dy at 4.23–4.39 Å
Ga ×18 at 0.1461 0.8539 0.4578; neighbours 6 Ga at 2.68–2.84 Å, 4 Dy at 2.96–3.07 Å
Ga ×18 at 0.1686 0.8314 0.6250; neighbours 6 Ga at 2.84–3.02 Å, 4 Dy at 2.99–3.06 Å
Volume 74.7 Å³ per formula unit, formation energy -2.51 eV per formula unit

---

### BaSrCr4O12
Space group P1 (No. 1), 18 atoms in the conventional cell
Cell: a = 6.508 Å, b = 6.658 Å, c = 6.786 Å, α = 68.52 °, β = 85.59 °, γ = 89.23 °
Ba ×1 at 0.4985 0.4713 0.5652; neighbours 9 O at 2.66–3.58 Å
Sr ×1 at 0.9771 0.9520 0.0563; neighbours 8 O at 2.49–2.71 Å
Cr ×1 at 0.7632 0.9545 0.5754; neighbours 4 O at 1.65–1.76 Å
Cr ×1 at 0.2434 0.9935 0.4573; neighbours 5 O at 1.61–2.04 Å
Cr ×1 at 0.7423 0.5368 0.0014; neighbours 5 O at 1.60–2.04 Å
Cr ×1 at 0.2513 0.4240 0.0521; neighbours 4 O at 1.65–1.76 Å
O ×1 at 0.8238 0.6849 0.7180; neighbours 2 Cr at 1.76–1.85 Å, 1 Ba at 3.01 Å
O ×1 at 0.2071 0.9552 0.7056; neighbours 1 Cr at 1.61 Å, 1 Sr at 2.71 Å
O ×1 at 0.3216 0.2835 0.3114; neighbours 2 Cr at 1.76–1.87 Å, 1 Ba at 2.79 Å
O ×1 at 0.7436 0.2819 0.0527; neighbours 1 Cr at 1.60 Å, 1 Sr at 2.65 Å, 1 Ba at 3.58 Å
O ×1 at 0.7482 0.0996 0.7276; neighbours 1 Cr at 1.65 Å, 1 Sr at 2.65 Å, 1 Ba at 2.85 Å
O ×1 at 0.2285 0.2607 0.9213; neighbours 1 Cr at 1.65 Å, 1 Sr at 2.49 Å, 1 Ba at 2.80 Å
O ×1 at 0.2356 0.7948 0.3627; neighbours 1 Cr at 1.67 Å, 1 Sr at 2.67 Å, 1 Ba at 2.75 Å
O ×1 at 0.6935 0.6510 0.1823; neighbours 1 Cr at 1.67 Å, 1 Sr at 2.60 Å, 1 Ba at 2.66 Å
O ×1 at 0.5530 0.9384 0.4576; neighbours 2 Cr at 1.66–2.04 Å, 1 Ba at 2.94 Å
O ×1 at 0.9671 0.0616 0.3827; neighbours 2 Cr at 1.75–1.91 Å, 1 Sr at 2.57 Å
O ×1 at 0.4608 0.5828 0.9164; neighbours 2 Cr at 1.72–1.95 Å, 1 Ba at 2.74 Å
O ×1 at 0.0412 0.5734 0.0540; neighbours 2 Cr at 1.68–2.04 Å, 1 Sr at 2.55 Å
Volume 272.8 Å³ per formula unit, formation energy -38.54 eV per formula unit

---

### Gd6Zn23
Space group Fm-3m (No. 225), 116 atoms in the conventional cell
Cell: a = 12.686 Å
Gd ×24 at 0.5000 0.0000 0.7072; neighbours 13 Zn at 3.08–3.71 Å, 4 Gd at 3.72 Å
Zn ×4 at 0.5000 0.5000 0.5000; neighbours 8 Zn at 2.70 Å, 6 Gd at 3.71 Å
Zn ×24 at 0.2500 0.7500 0.0000; neighbours 8 Zn at 2.59–2.76 Å, 4 Gd at 3.22 Å
Zn ×32 at 0.1229 0.6229 0.8771; neighbours 7 Zn at 2.70–2.76 Å, 3 Gd at 3.08 Å
Zn ×32 at 0.3280 0.8280 0.6720; neighbours 9 Zn at 2.59–2.80 Å, 3 Gd at 3.12 Å
Volume 510.4 Å³ per formula unit, formation energy -9.12 eV per formula unit

---

### YW2TeO8
Space group P-1 (No. 2), 24 atoms in the conventional cell
Cell: a = 4.844 Å, b = 6.731 Å, c = 10.654 Å, α = 106.27 °, β = 92.00 °, γ = 96.10 °
Y ×2 at 0.7816 0.7273 0.7237; neighbours 6 O at 2.26–2.44 Å
Te ×2 at 0.2570 0.3760 0.7598; neighbours 3 O at 2.04–2.28 Å
W ×2 at 0.7384 0.1230 0.5037; neighbours 6 O at 1.78–2.05 Å, 1 W at 2.68 Å
W ×2 at 0.7685 0.1504 0.9889; neighbours 6 O at 1.73–2.27 Å
O ×2 at 0.6369 0.2982 0.8971; neighbours 1 W at 1.73 Å
O ×2 at 0.9443 0.3893 0.6300; neighbours 1 Te at 2.04 Å, 1 W at 2.05 Å, 1 Y at 2.44 Å
O ×2 at 0.5696 0.8472 0.3779; neighbours 2 W at 1.98–2.03 Å, 1 Te at 2.06 Å
O ×2 at 0.9707 0.9786 0.1157; neighbours 2 W at 1.84–2.27 Å, 1 Y at 2.40 Å
O ×2 at 0.0329 0.6407 0.8793; neighbours 1 W at 1.84 Å, 1 Y at 2.26 Å, 1 Te at 2.28 Å
O ×2 at 0.3835 0.7408 0.6038; neighbours 1 W at 1.78 Å, 1 Y at 2.30 Å
O ×2 at 0.5367 0.8723 0.8976; neighbours 2 W at 1.96–2.04 Å, 1 Y at 2.28 Å
O ×2 at 0.9126 0.9367 0.5942; neighbours 2 W at 2.01–2.03 Å, 1 Y at 2.29 Å
Volume 165.4 Å³ per formula unit, formation energy -27.18 eV per formula unit

---

### CsTbMo2O8
Space group Pccm (No. 49), 24 atoms in the conventional cell
Cell: a = 5.046 Å, b = 9.423 Å, c = 7.981 Å
Cs ×2 at 0.5000 0.0000 0.2500; neighbours 12 O at 3.07–3.93 Å
Tb ×2 at 0.5000 0.5000 0.2500; neighbours 8 O at 2.31–2.44 Å
Mo ×4 at 0.0238 0.6958 0.5000; neighbours 5 O at 1.71–2.69 Å
O ×4 at 0.7536 0.5635 0.5000; neighbours 2 Mo at 1.85–2.69 Å, 2 Tb at 2.44 Å
O ×8 at 0.7609 0.6909 0.1759; neighbours 1 Mo at 1.78 Å, 1 Tb at 2.31 Å, 1 Cs at 3.25 Å
O ×4 at 0.8820 0.8611 0.5000; neighbours 1 Mo at 1.71 Å, 4 Cs at 3.07–3.93 Å
Volume 189.7 Å³ per formula unit, formation energy -30.82 eV per formula unit

---

### NaMgCo3O6
Space group R3 (No. 146), 33 atoms in the conventional cell
Cell: a = 4.865 Å, c = 15.113 Å
Na ×3 at 0.3333 0.6667 0.7844; neighbours 6 O at 2.20–2.26 Å
Mg ×3 at 0.0000 0.0000 0.7827; neighbours 6 O at 2.14–2.17 Å
Co ×3 at 0.3333 0.6667 0.6203; neighbours 6 O at 1.88–1.94 Å
Co ×3 at 0.6667 0.3333 0.6209; neighbours 6 O at 1.91–1.95 Å
Co ×3 at 0.6667 0.3333 0.9433; neighbours 6 O at 1.90–1.92 Å
O ×9 at 0.3170 0.3137 0.6844; neighbours 3 Co at 1.90–1.94 Å, 1 Mg at 2.14 Å, 1 Na at 2.26 Å
O ×9 at 0.3131 0.9896 0.8831; neighbours 3 Co at 1.88–1.95 Å, 1 Mg at 2.17 Å, 1 Na at 2.20 Å
Volume 103.3 Å³ per formula unit, formation energy -18.40 eV per formula unit

---

### N4Cl
Space group P2_12_12_1 (No. 19), 20 atoms in the conventional cell
Cell: a = 6.489 Å, b = 6.502 Å, c = 6.521 Å
N ×4 at 0.2466 0.5777 0.8286; neighbours 3 N at 1.31–1.38 Å
N ×4 at 0.2737 0.4565 0.9980; neighbours 2 N at 1.27–1.37 Å
N ×4 at 0.2660 0.4478 0.6632; neighbours 2 N at 1.27–1.38 Å
N ×4 at 0.2024 0.7709 0.7960; neighbours 1 N at 1.31 Å, 1 Cl at 1.70 Å
Cl ×4 at 0.7487 0.5597 0.0117; neighbours 1 N at 1.70 Å
Volume 68.8 Å³ per formula unit, formation energy 6.26 eV per formula unit

---

Relaxed crystal structures (±5 kJ/mol per atom)

Li6Mn2O5F2
Space group P-1 (No. 2), 30 atoms in the conventional cell
Cell: a = 5.748 Å, b = 5.763 Å, c = 9.740 Å, α = 96.03 °, β = 93.33 °, γ = 118.21 °
Li ×2; neighbours 4 O at 1.97–2.18 Å, 1 F at 2.16 Å
Li ×2; neighbours 4 O at 1.96–2.19 Å, 1 F at 2.06 Å
Li ×2; neighbours 3 O at 1.88–1.97 Å, 1 F at 2.02 Å
Li ×2; neighbours 3 O at 1.90–1.94 Å, 1 F at 2.02 Å
Li ×2; neighbours 4 O at 1.90–2.17 Å, 1 F at 2.03 Å
Li ×2; neighbours 4 O at 1.96–2.18 Å, 1 F at 2.05 Å
Mn ×2; neighbours 4 O at 1.85–2.13 Å, 2 F at 2.06–2.32 Å
Mn ×2; neighbours 4 O at 1.84–2.18 Å, 2 F at 2.04–2.32 Å
O ×2; neighbours 1 Mn at 1.85 Å, 5 Li at 1.90–2.01 Å
O ×2; neighbours 1 Mn at 1.84 Å, 5 Li at 1.88–2.01 Å
O ×2; neighbours 2 Mn at 1.89–2.18 Å, 4 Li at 1.92–2.01 Å
O ×2; neighbours 2 Mn at 1.92 Å, 4 Li at 2.17–2.19 Å
O ×2; neighbours 2 Mn at 1.90–2.13 Å, 4 Li at 1.94–2.07 Å
F ×2; neighbours 3 Li at 2.02–2.05 Å, 2 Mn at 2.06–2.32 Å
F ×2; neighbours 3 Li at 2.02–2.16 Å, 2 Mn at 2.04–2.32 Å
Volume 140.3 Å³ per formula unit, formation energy -3373 kJ/mol

---

C2H7IN4S
Space group P2_1/c (No. 14), 60 atoms in the conventional cell
Cell: a = 10.686 Å, b = 7.903 Å, c = 9.092 Å, β = 109.01 °
H ×4; neighbours 1 N at 1.02 Å
H ×4; neighbours 1 N at 1.02 Å
H ×4; neighbours 1 N at 1.01 Å
H ×4; neighbours 1 N at 1.01 Å
H ×4; neighbours 1 N at 1.02 Å
H ×4; neighbours 1 N at 1.02 Å
H ×4; neighbours 1 N at 1.01 Å
C ×4; neighbours 3 N at 1.31–1.36 Å
C ×4; neighbours 2 N at 1.32–1.38 Å, 1 S at 1.68 Å
S ×4; neighbours 1 C at 1.68 Å
I ×4
N ×4; neighbours 2 H at 1.02 Å, 1 C at 1.32 Å
N ×4; neighbours 1 H at 1.02 Å, 2 C at 1.36–1.38 Å
N ×4; neighbours 2 H at 1.01 Å, 1 C at 1.31 Å
N ×4; neighbours 2 H at 1.01 Å, 1 C at 1.33 Å
Volume 181.5 Å³ per formula unit, formation energy -288 kJ/mol

---

BaSrNdWO6
Space group P-1 (No. 2), 20 atoms in the conventional cell
Cell: a = 5.975 Å, b = 5.982 Å, c = 8.321 Å, α = 89.18 °, β = 89.61 °, γ = 89.52 °
Ba ×2; neighbours 12 O at 2.68–3.56 Å
Sr ×2; neighbours 9 O at 2.56–3.35 Å
Nd ×1; neighbours 6 O at 2.30–2.33 Å
Nd ×1; neighbours 6 O at 2.29–2.34 Å
W ×1; neighbours 6 O at 1.94–2.00 Å
W ×1; neighbours 6 O at 1.93–2.01 Å
O ×2; neighbours 1 W at 2.00 Å, 1 Nd at 2.31 Å, 2 Sr at 2.60–3.20 Å, 2 Ba at 2.77–3.46 Å
O ×2; neighbours 1 W at 2.00 Å, 1 Nd at 2.29 Å, 2 Ba at 2.70–3.00 Å, 2 Sr at 2.79–3.35 Å
O ×2; neighbours 1 W at 2.00 Å, 1 Nd at 2.30 Å, 2 Ba at 2.68–3.05 Å, 1 Sr at 2.76 Å
O ×2; neighbours 1 W at 2.01 Å, 1 Nd at 2.31 Å, 2 Sr at 2.56–3.01 Å, 2 Ba at 2.82–3.56 Å
O ×2; neighbours 1 W at 1.94 Å, 1 Nd at 2.34 Å, 1 Sr at 2.58 Å, 2 Ba at 2.99–3.09 Å
O ×2; neighbours 1 W at 1.93 Å, 1 Nd at 2.33 Å, 1 Sr at 2.66 Å, 2 Ba at 2.68–3.35 Å
Volume 148.7 Å³ per formula unit, formation energy -2934 kJ/mol

---

Dy2Mo2O7
Space group Fd-3m (No. 227), 88 atoms in the conventional cell
Cell: a = 10.231 Å
Dy ×16; neighbours 8 O at 2.22–2.45 Å
Mo ×16; neighbours 6 O at 2.02 Å
O ×48; neighbours 2 Mo at 2.02 Å, 2 Dy at 2.45 Å
O ×8; neighbours 4 Dy at 2.22 Å
Volume 133.9 Å³ per formula unit, formation energy -3010 kJ/mol

---

Ce2Mo2C3
Space group C2/m (No. 12), 14 atoms in the conventional cell
Cell: a = 12.019 Å, b = 3.329 Å, c = 5.758 Å, β = 114.07 °
Ce ×4; neighbours 5 C at 2.46–2.59 Å, 7 Mo at 3.23–3.51 Å, 8 Ce at 3.33–4.80 Å
Mo ×4; neighbours 4 C at 2.06–2.16 Å, 4 Mo at 2.84–3.33 Å, 7 Ce at 3.23–3.51 Å
C ×2; neighbours 2 Mo at 2.06 Å, 4 Ce at 2.59 Å
C ×4; neighbours 3 Mo at 2.11–2.16 Å, 3 Ce at 2.46–2.57 Å
Volume 105.2 Å³ per formula unit, formation energy -259 kJ/mol

---

NaSmHg2
Space group Fm-3m (No. 225), 16 atoms in the conventional cell
Cell: a = 7.279 Å
Na ×4; neighbours 8 Hg at 3.15 Å, 6 Sm at 3.64 Å
Sm ×4; neighbours 8 Hg at 3.15 Å, 6 Na at 3.64 Å
Hg ×8; neighbours 4 Sm at 3.15 Å, 4 Na at 3.15 Å
Volume 96.4 Å³ per formula unit, formation energy -169 kJ/mol

---

Tl3Ba4Ca4Cu6O19
Space group Imm2 (No. 44), 72 atoms in the conventional cell
Cell: a = 3.816 Å, b = 67.675 Å, c = 3.826 Å
Ba ×4; neighbours 9 O at 2.64–2.90 Å
Ba ×4; neighbours 9 O at 2.70–3.08 Å
Ca ×4; neighbours 8 O at 2.45–2.49 Å
Ca ×4; neighbours 8 O at 2.38–2.56 Å
Tl ×4; neighbours 6 O at 1.98–2.71 Å
Tl ×2; neighbours 4 O at 2.09–2.30 Å
Cu ×4; neighbours 4 O at 1.91 Å
Cu ×4; neighbours 4 O at 1.91 Å
Cu ×4; neighbours 4 O at 1.91 Å
O ×4; neighbours 2 Cu at 1.91 Å, 2 Ca at 2.38 Å, 2 Ba at 2.89 Å
O ×4; neighbours 2 Cu at 1.92 Å, 2 Ca at 2.38 Å, 2 Ba at 2.88 Å
O ×4; neighbours 1 Tl at 1.98 Å, 4 Ba at 2.84 Å
O ×4; neighbours 2 Cu at 1.91 Å, 4 Ca at 2.45–2.55 Å
O ×4; neighbours 2 Cu at 1.91 Å, 2 Ca at 2.49 Å, 2 Ba at 2.70 Å
O ×4; neighbours 5 Tl at 2.03–2.71 Å, 1 Ba at 3.08 Å
O ×4; neighbours 1 Tl at 2.09 Å, 4 Ba at 2.72–2.80 Å
O ×4; neighbours 2 Cu at 1.91 Å, 4 Ca at 2.45–2.56 Å
O ×4; neighbours 2 Cu at 1.91 Å, 2 Ca at 2.49 Å, 2 Ba at 2.70 Å
O ×2; neighbours 2 Tl at 2.30 Å, 2 Ba at 2.64 Å
Volume 494.0 Å³ per formula unit, formation energy -6489 kJ/mol

---

Mg14BSiO16
Space group Pm (No. 6), 32 atoms in the conventional cell
Cell: a = 4.224 Å, b = 8.408 Å, c = 8.432 Å, β = 90.07 °
Mg ×1; neighbours 6 O at 1.91–2.26 Å
Mg ×1; neighbours 6 O at 1.91–2.35 Å
Mg ×2; neighbours 6 O at 2.09–2.15 Å
Mg ×2; neighbours 6 O at 2.10–2.23 Å
Mg ×1; neighbours 6 O at 2.06–2.17 Å
Mg ×1; neighbours 6 O at 2.10–2.24 Å
Mg ×1; neighbours 6 O at 2.11–2.16 Å
Mg ×1; neighbours 6 O at 2.10–2.23 Å
Mg ×2; neighbours 6 O at 2.05–2.18 Å
Mg ×2; neighbours 6 O at 2.08–2.19 Å
Si ×1; neighbours 5 O at 1.66–2.09 Å
B ×1; neighbours 1 O at 1.34 Å
O ×1; neighbours 1 Si at 1.85 Å, 5 Mg at 2.12–2.35 Å
O ×1; neighbours 5 Mg at 1.91–2.13 Å
O ×1; neighbours 1 Si at 2.09 Å, 5 Mg at 2.11–2.15 Å
O ×1; neighbours 5 Mg at 1.91–2.13 Å
O ×2; neighbours 6 Mg at 2.10–2.12 Å
O ×2; neighbours 6 Mg at 2.10–2.12 Å
O ×1; neighbours 1 Si at 1.66 Å, 4 Mg at 2.15–2.17 Å
O ×1; neighbours 6 Mg at 2.09–2.13 Å
O ×1; neighbours 6 Mg at 2.06–2.12 Å
O ×1; neighbours 1 B at 1.34 Å, 4 Mg at 2.23 Å
O ×2; neighbours 1 Si at 1.94 Å, 5 Mg at 2.12–2.26 Å
O ×2; neighbours 5 Mg at 1.91–2.13 Å
Volume 299.4 Å³ per formula unit, formation energy -8560 kJ/mol